# Relaxed crystal structures (computed, ±5 kJ/mol per atom)

Mg14YAlO16
Space group P4mm (No. 99), 32 atoms in the conventional cell
Cell: a = 8.548 Å, c = 4.313 Å
Y ×1 at 0.5000 0.5000 0.0001; neighbours 6 O at 2.16–2.31 Å
Mg ×2 at 0.5000 0.0000 0.9993; neighbours 6 O at 1.97–2.33 Å
Mg ×4 at 0.2483 0.0000 0.4978; neighbours 6 O at 2.12–2.18 Å
Mg ×4 at 0.2406 0.5000 0.5001; neighbours 6 O at 2.06–2.22 Å
Mg ×4 at 0.2462 0.2462 0.0004; neighbours 6 O at 2.11–2.17 Å
Al ×1 at 0.0000 0.0000 0.9727; neighbours 5 O at 1.91–1.95 Å
O ×4 at 0.0000 0.2275 0.0020; neighbours 1 Al at 1.95 Å, 5 Mg at 2.11–2.33 Å
O ×4 at 0.5000 0.2300 1.0000; neighbours 5 Mg at 1.97–2.17 Å, 1 Y at 2.31 Å
O ×4 at 0.2478 0.2478 0.5001; neighbours 6 Mg at 2.12–2.16 Å
O ×1 at 0.0000 0.0000 0.5290; neighbours 1 Al at 1.91 Å, 4 Mg at 2.13 Å
O ×2 at 0.5000 0.0000 0.4993; neighbours 6 Mg at 2.06–2.16 Å
O ×1 at 0.5000 0.5000 0.5001; neighbours 2 Y at 2.16 Å, 4 Mg at 2.22 Å
Volume 315.1 Å³ per formula unit, formation energy -8975 kJ/mol

Ta2FeOs
Space group Fm-3m (No. 225), 16 atoms in the conventional cell
Cell: a = 6.254 Å
Ta ×8 at 0.2500 0.7500 0.2500; neighbours 4 Os at 2.71 Å, 4 Fe at 2.71 Å, 6 Ta at 3.13 Å
Fe ×4 at 0.0000 0.5000 0.5000; neighbours 8 Ta at 2.71 Å, 6 Os at 3.13 Å
Os ×4 at 0.0000 0.0000 0.5000; neighbours 8 Ta at 2.71 Å, 6 Fe at 3.13 Å
Volume 61.1 Å³ per formula unit, formation energy -107 kJ/mol

Ho5In3
Space group P6_3/mcm (No. 193), 16 atoms in the conventional cell
Cell: a = 8.954 Å, c = 6.422 Å
Ho ×4 at 0.3333 0.6667 0.5000; neighbours 6 In at 3.17 Å, 8 Ho at 3.21–3.84 Å
Ho ×6 at 0.7611 0.0000 0.2500; neighbours 5 In at 3.12–3.52 Å, 10 Ho at 3.71–3.86 Å
In ×6 at 0.4002 0.0000 0.2500; neighbours 9 Ho at 3.12–3.52 Å
Volume 223.0 Å³ per formula unit, formation energy -379 kJ/mol

ZnV2O6
Space group C2/m (No. 12), 18 atoms in the conventional cell
Cell: a = 9.199 Å, b = 3.505 Å, c = 6.576 Å, β = 111.24 °
V ×4 at 0.1928 0.0000 0.6549; neighbours 6 O at 1.66–2.59 Å
Zn ×2 at 0.0000 0.0000 0.0000; neighbours 6 O at 1.97–2.22 Å
O ×4 at 0.3074 0.0000 0.4354; neighbours 3 V at 1.85–2.07 Å
O ×4 at 0.3438 0.0000 0.8901; neighbours 1 V at 1.66 Å, 2 Zn at 2.22 Å
O ×4 at 0.4675 0.5000 0.2794; neighbours 2 V at 1.68–2.59 Å, 1 Zn at 1.97 Å
Volume 98.8 Å³ per formula unit, formation energy -1945 kJ/mol

Li2NiSi2O6
Space group Cc (No. 9), 132 atoms in the conventional cell
Cell: a = 6.187 Å, b = 20.796 Å, c = 12.018 Å, β = 104.27 °
Li ×4 at 0.4699 0.8722 0.6930; neighbours 4 O at 1.99–2.16 Å
Li ×4 at 0.1353 0.8768 0.0235; neighbours 4 O at 1.92–2.00 Å
Li ×4 at 0.1059 0.8043 0.4511; neighbours 4 O at 1.94–2.26 Å
Li ×4 at 0.4417 0.7674 0.1387; neighbours 4 O at 1.96–2.04 Å
Li ×4 at 0.6105 0.0615 0.9616; neighbours 4 O at 1.92–2.12 Å
Li ×4 at 0.9442 0.0152 0.6343; neighbours 4 O at 1.93–2.04 Å
Si ×4 at 0.9615 0.8741 0.6737; neighbours 4 O at 1.59–1.67 Å
Si ×4 at 0.6388 0.8760 0.0286; neighbours 4 O at 1.59–1.69 Å
Si ×4 at 0.6237 0.8144 0.4833; neighbours 4 O at 1.58–1.66 Å
Si ×4 at 0.9469 0.7682 0.1393; neighbours 4 O at 1.58–1.68 Å
Si ×4 at 0.1104 0.0689 0.9779; neighbours 4 O at 1.58–1.66 Å
Si ×4 at 0.4360 0.0129 0.6332; neighbours 4 O at 1.58–1.67 Å
Ni ×4 at 0.2715 0.8773 0.2626; neighbours 4 O at 1.89–1.96 Å
Ni ×4 at 0.2838 0.7931 0.8545; neighbours 4 O at 1.91–1.97 Å
Ni ×4 at 0.8079 0.0407 0.3506; neighbours 4 O at 1.91–1.98 Å
O ×4 at 0.7039 0.8670 0.5899; neighbours 2 Si at 1.66 Å, 2 Li at 2.12 Å
O ×4 at 0.3875 0.8636 0.9592; neighbours 1 Si at 1.59 Å, 1 Li at 1.92 Å, 1 Ni at 1.94 Å
O ×4 at 0.5387 0.8586 0.3741; neighbours 1 Si at 1.58 Å, 1 Ni at 1.89 Å, 1 Li at 1.96 Å
O ×4 at 0.1655 0.8113 0.1481; neighbours 1 Si at 1.60 Å, 1 Ni at 1.94 Å, 2 Li at 1.97–2.00 Å
O ×4 at 0.7193 0.8130 0.1154; neighbours 2 Si at 1.65–1.67 Å, 1 Li at 2.04 Å
O ×4 at 0.0135 0.8077 0.7404; neighbours 1 Si at 1.59 Å, 1 Ni at 1.91 Å, 1 Li at 1.96 Å
O ×4 at 0.4194 0.7741 0.5176; neighbours 2 Si at 1.65–1.68 Å, 1 Li at 2.01 Å
O ×4 at 0.4582 0.7804 0.7421; neighbours 1 Si at 1.58 Å, 1 Ni at 1.94 Å, 1 Li at 2.01 Å
O ×4 at 0.8346 0.7699 0.4807; neighbours 1 Si at 1.61 Å, 2 Li at 1.94–2.01 Å, 1 Ni at 1.97 Å
O ×4 at 0.1342 0.1194 0.0878; neighbours 2 Si at 1.66 Å, 2 Li at 2.16–2.26 Å
O ×4 at 0.8224 0.1111 0.4581; neighbours 1 Si at 1.60 Å, 1 Li at 1.92 Å, 1 Ni at 1.94 Å
O ×4 at 0.0904 0.1142 0.8699; neighbours 1 Si at 1.58 Å, 1 Ni at 1.91 Å, 1 Li at 1.95 Å
O ×4 at 0.2275 0.0564 0.6437; neighbours 1 Si at 1.61 Å, 2 Li at 1.93–1.98 Å, 1 Ni at 1.96 Å
O ×4 at 0.6411 0.0587 0.6123; neighbours 2 Si at 1.65–1.69 Å, 1 Li at 2.04 Å
O ×4 at 0.9730 0.0583 0.2388; neighbours 1 Si at 1.60 Å, 1 Ni at 1.91 Å, 1 Li at 1.96 Å
O ×4 at 0.3485 0.0285 0.0111; neighbours 2 Si at 1.66 Å, 1 Li at 1.98 Å
O ×4 at 0.5259 0.0356 0.2357; neighbours 1 Si at 1.58 Å, 1 Ni at 1.94 Å, 1 Li at 1.99 Å
O ×4 at 0.8987 0.0235 0.9752; neighbours 1 Si at 1.61 Å, 2 Li at 1.92–2.03 Å, 1 Ni at 1.98 Å
Volume 124.9 Å³ per formula unit, formation energy -2722 kJ/mol

Li2TiV3O8
Space group P-1 (No. 2), 28 atoms in the conventional cell
Cell: a = 5.830 Å, b = 5.855 Å, c = 8.414 Å, α = 90.85 °, β = 90.11 °, γ = 90.36 °
Li ×1 at 0.0000 0.0000 0.5000; neighbours 6 O at 2.10–2.22 Å
Li ×1 at 0.5000 0.5000 0.0000; neighbours 6 O at 2.09–2.21 Å
Li ×1 at 0.5000 0.0000 0.5000; neighbours 6 O at 2.14–2.15 Å
Li ×1 at 0.0000 0.5000 0.0000; neighbours 6 O at 2.14–2.17 Å
Ti ×2 at 0.7629 0.7308 0.7504; neighbours 6 O at 1.85–2.11 Å, 1 V at 2.85 Å
V ×2 at 0.2625 0.7693 0.7500; neighbours 6 O at 1.78–2.03 Å, 1 V at 2.84 Å
V ×1 at 0.5000 0.0000 0.0000; neighbours 6 O at 1.99–2.08 Å, 2 V at 2.84 Å
V ×1 at 0.0000 0.5000 0.5000; neighbours 6 O at 1.99–2.07 Å, 2 Ti at 2.85 Å
V ×1 at 0.0000 0.0000 0.0000; neighbours 6 O at 2.00–2.05 Å
V ×1 at 0.5000 0.5000 0.5000; neighbours 6 O at 2.01–2.03 Å
O ×2 at 0.7502 0.2319 0.0170; neighbours 3 V at 1.96–2.00 Å, 2 Li at 2.14 Å
O ×2 at 0.2492 0.7335 0.5178; neighbours 3 V at 1.96–2.01 Å, 2 Li at 2.14 Å
O ×2 at 0.2581 0.2373 0.0195; neighbours 1 Ti at 1.95 Å, 2 V at 1.99–2.05 Å, 2 Li at 2.09–2.17 Å
O ×2 at 0.7550 0.7371 0.5195; neighbours 1 Ti at 1.94 Å, 2 V at 2.00–2.03 Å, 2 Li at 2.10–2.15 Å
O ×2 at 0.4928 0.9701 0.7537; neighbours 2 V at 1.78–2.08 Å, 1 Ti at 2.11 Å, 1 Li at 2.15 Å
O ×2 at 0.9923 0.4684 0.2550; neighbours 1 Ti at 1.85 Å, 2 V at 2.03–2.07 Å, 1 Li at 2.16 Å
O ×2 at 0.9984 0.9702 0.7625; neighbours 2 V at 1.95–2.00 Å, 1 Ti at 1.96 Å, 1 Li at 2.22 Å
O ×2 at 0.5007 0.4694 0.2612; neighbours 1 Ti at 1.93 Å, 2 V at 1.97–2.01 Å, 1 Li at 2.21 Å
Volume 143.6 Å³ per formula unit, formation energy -3532 kJ/mol

Cu20V18O57
Space group P-1 (No. 2), 95 atoms in the conventional cell
Cell: a = 7.747 Å, b = 11.963 Å, c = 12.155 Å, α = 63.99 °, β = 87.81 °, γ = 87.53 °
V ×2 at 0.9072 0.7140 0.8860; neighbours 6 O at 1.67–2.23 Å
V ×2 at 0.8581 0.3503 0.4846; neighbours 6 O at 1.67–2.22 Å
V ×2 at 0.5226 0.6860 0.8170; neighbours 6 O at 1.68–2.21 Å
V ×2 at 0.2006 0.0200 0.1431; neighbours 6 O at 1.68–2.20 Å
V ×2 at 0.2574 0.0743 0.3640; neighbours 6 O at 1.68–2.24 Å
V ×2 at 0.9234 0.4125 0.6981; neighbours 6 O at 1.67–2.23 Å
V ×2 at 0.5948 0.7487 0.0335; neighbours 6 O at 1.68–2.23 Å
V ×2 at 0.4262 0.9462 0.7957; neighbours 6 O at 1.68–2.20 Å
V ×2 at 0.2395 0.3819 0.5515; neighbours 6 O at 1.67–2.22 Å
Cu ×2 at 0.8485 0.8520 0.1653; neighbours 4 O at 1.95–2.01 Å
Cu ×2 at 0.9129 0.9105 0.3805; neighbours 4 O at 1.96–2.00 Å
Cu ×2 at 0.1624 0.8229 0.0207; neighbours 4 O at 1.95–2.05 Å
Cu ×2 at 0.1712 0.8409 0.6486; neighbours 4 O at 1.96–2.06 Å
Cu ×2 at 0.4200 0.7662 0.2791; neighbours 4 O at 1.93–2.02 Å
Cu ×2 at 0.4922 0.8223 0.5007; neighbours 4 O at 1.95–2.06 Å
Cu ×2 at 0.8346 0.6700 0.6654; neighbours 6 O at 1.96–2.23 Å
Cu ×2 at 0.1790 0.5158 0.8302; neighbours 4 O at 1.95–2.04 Å
Cu ×2 at 0.2542 0.5691 0.0501; neighbours 4 O at 1.94–2.01 Å
Cu ×2 at 0.4985 0.4937 0.6856; neighbours 4 O at 1.97–2.04 Å
O ×2 at 0.8839 0.6782 0.2911; neighbours 2 V at 1.78–1.95 Å, 1 Cu at 1.98 Å
O ×2 at 0.9317 0.7278 0.4738; neighbours 2 V at 1.82–2.03 Å, 2 Cu at 1.97–2.23 Å
O ×2 at 0.9354 0.7918 0.7095; neighbours 2 V at 1.94–2.06 Å, 2 Cu at 1.96 Å
O ×2 at 0.9818 0.8427 0.9037; neighbours 2 V at 1.77–2.02 Å, 1 Cu at 1.97 Å
O ×2 at 0.8682 0.0153 0.6977; neighbours 2 V at 1.85–1.87 Å, 1 Cu at 1.96 Å
O ×2 at 0.2082 0.6801 0.3599; neighbours 2 V at 1.82–1.90 Å, 1 Cu at 1.96 Å
O ×2 at 0.9118 0.0827 0.8828; neighbours 1 V at 1.68 Å, 2 Cu at 2.01 Å
O ×2 at 0.2521 0.7501 0.5447; neighbours 1 V at 1.67 Å, 2 Cu at 2.04–2.06 Å
O ×2 at 0.3573 0.8216 0.7605; neighbours 2 V at 1.83–1.91 Å, 1 Cu at 1.96 Å
O ×2 at 0.5218 0.6835 0.1791; neighbours 1 V at 1.68 Å, 2 Cu at 2.00–2.04 Å
O ×2 at 0.1849 0.0167 0.5100; neighbours 1 V at 1.68 Å, 2 Cu at 2.00–2.04 Å
O ×2 at 0.8501 0.3553 0.8431; neighbours 1 V at 1.67 Å, 2 Cu at 2.01–2.05 Å
O ×2 at 0.3980 0.8642 0.9579; neighbours 2 V at 1.78–1.97 Å, 1 Cu at 1.95 Å
O ×2 at 0.5928 0.7194 0.4130; neighbours 1 V at 1.67 Å, 2 Cu at 2.02–2.06 Å
O ×2 at 0.2557 0.0463 0.7537; neighbours 1 V at 1.68 Å, 2 Cu at 2.00 Å
O ×2 at 0.9216 0.3844 0.0813; neighbours 1 V at 1.67 Å, 2 Cu at 2.01–2.04 Å
O ×2 at 0.4083 0.9449 0.1849; neighbours 2 V at 1.79–1.96 Å, 1 Cu at 1.93 Å
O ×2 at 0.9601 0.4434 0.3145; neighbours 2 V at 1.92–2.02 Å, 2 Cu at 1.96–2.00 Å
O ×2 at 0.2834 0.1211 0.9777; neighbours 2 V at 1.81–1.94 Å, 1 Cu at 1.95 Å
O ×2 at 0.6312 0.7801 0.6448; neighbours 2 V at 1.94–2.06 Å, 2 Cu at 1.95 Å
O ×2 at 0.4519 0.9897 0.3713; neighbours 2 V at 1.76–2.04 Å, 1 Cu at 1.95 Å
O ×1 at 0.0000 0.5000 0.5000; neighbours 6 V at 2.22 Å
O ×2 at 0.6668 0.8327 0.8346; neighbours 6 V at 2.20–2.24 Å
O ×2 at 0.2136 0.3480 0.9599; neighbours 2 V at 1.82–1.91 Å, 1 Cu at 1.95 Å
O ×2 at 0.2587 0.3900 0.1476; neighbours 2 V at 1.86–2.00 Å, 2 Cu at 1.94–2.17 Å
O ×2 at 0.2656 0.4542 0.3783; neighbours 2 V at 1.90–2.04 Å, 2 Cu at 1.97 Å
O ×2 at 0.3146 0.5087 0.5721; neighbours 2 V at 1.77–1.99 Å, 1 Cu at 1.97 Å
O ×2 at 0.5314 0.3529 0.0269; neighbours 2 V at 1.78–1.98 Å, 1 Cu at 1.94 Å
O ×2 at 0.5826 0.4156 0.2151; neighbours 1 V at 1.68 Å, 2 Cu at 2.01 Å
Volume 1011.2 Å³ per formula unit, formation energy -16377 kJ/mol

YBiRu2O7
Space group Imma (No. 74), 44 atoms in the conventional cell
Cell: a = 7.165 Å, b = 7.226 Å, c = 10.190 Å
Y ×4 at 0.0000 0.0000 0.0000; neighbours 8 O at 2.17–2.47 Å
Bi ×4 at 0.7500 0.7500 0.2500; neighbours 8 O at 2.24–2.50 Å
Ru ×4 at 0.2500 0.2500 0.2500; neighbours 6 O at 1.99 Å
Ru ×4 at 0.5000 0.5000 0.0000; neighbours 6 O at 1.98 Å
O ×16 at 0.7083 0.9567 0.8757; neighbours 2 Ru at 1.98 Å, 1 Y at 2.46 Å, 1 Bi at 2.49 Å
O ×4 at 0.0000 0.2500 0.1651; neighbours 2 Ru at 1.99 Å, 2 Y at 2.47 Å
O ×4 at 0.5000 0.7500 0.0795; neighbours 2 Ru at 1.98 Å, 2 Bi at 2.50 Å
O ×4 at 0.0000 0.2500 0.8828; neighbours 2 Y at 2.17 Å, 2 Bi at 2.24 Å
Volume 131.9 Å³ per formula unit, formation energy -1864 kJ/mol